# Crystal structure (calculated, machine-learned potential, ±0.05 eV/atom)

### Ni6BSi2
Space group P-62m (No. 189), 9 atoms in the conventional cell
Cell: a = 6.099 Å, c = 2.831 Å
Si ×2; neighbours 9 Ni at 2.35 Å
Ni ×3; neighbours 2 B at 2.06 Å, 2 Si at 2.35 Å, 10 Ni at 2.52–2.83 Å
Ni ×3; neighbours 4 Si at 2.36 Å, 1 B at 2.38 Å, 8 Ni at 2.52–2.83 Å
B ×1; neighbours 9 Ni at 2.06–2.38 Å
Volume 91.2 Å³ per formula unit, formation energy -0.473 eV/atom